## Nb4Cr7Si8 polymorphs (computed, ±7 meV/atom)

1) Pnma, 252.9 Å³ per formula unit, energy above the lowest 0 meV/atom
   Nb: 6 to 7 Si at 2.54–2.75 Å, 5 to 8 Cr at 2.68–3.31 Å, 1 to 6 Nb at 2.99–4.06 Å
   Cr: 5 to 6 Si at 2.35–2.83 Å, 3 to 6 Cr at 2.33–3.03 Å, 2 to 6 Nb at 2.68–3.31 Å
   Si: 3 to 7 Cr at 2.35–2.83 Å, 2 to 5 Nb at 2.54–2.75 Å, 0 to 2 Si at 2.41–2.44 Å

2) Pnma, 253.7 Å³ per formula unit, energy above the lowest 11 meV/atom
   Nb: 6 to 7 Si at 2.51–2.75 Å, 6 to 7 Cr at 2.66–3.29 Å, 2 to 5 Nb at 2.96–3.98 Å
   Cr: 2 to 5 Cr at 2.34–2.99 Å, 5 to 6 Si at 2.35–2.81 Å, 3 to 7 Nb at 2.66–3.29 Å
   Si: 3 to 6 Cr at 2.35–2.81 Å, 2 to 5 Nb at 2.51–2.75 Å, 0 to 2 Si at 2.39–2.46 Å